## Crystal structures of Mg6NbCu (computed, from a machine-learned potential, ±7 meV/atom)

1) Amm2, 156.3 Å³ per formula unit, relative energy 16 meV/atom
   Mg: 8 Mg at 2.95–3.08 Å, 2 Cu at 2.97–3.26 Å, 2 Nb at 3.10–3.13 Å
   Mg: 8 Mg at 2.92–3.31 Å, 2 Cu at 2.96 Å, 2 Nb at 2.98 Å
   Mg: 2 Cu at 2.91 Å, 10 Mg at 2.92–3.31 Å
   Mg: 2 Nb at 2.90 Å, 10 Mg at 3.00–3.19 Å
   Nb: 10 Mg at 2.90–3.13 Å, 2 Cu at 3.00 Å
   Cu: 10 Mg at 2.91–3.26 Å, 2 Nb at 3.00 Å
2) Amm2, 157.3 Å³ per formula unit, relative energy 0 meV/atom
   Mg: 2 Cu at 2.86–3.33 Å, 8 Mg at 2.88–3.15 Å, 2 Nb at 2.99 Å
   Mg: 10 Mg at 2.97–3.14 Å, 2 Cu at 3.02 Å
   Mg: 8 Mg at 2.93–3.14 Å, 2 Nb at 2.99–3.20 Å, 2 Cu at 3.05 Å
   Mg: 10 Mg at 2.97–3.14 Å, 2 Nb at 3.02 Å
   Nb: 2 Cu at 2.82 Å, 10 Mg at 2.99–3.20 Å
   Cu: 2 Nb at 2.82 Å, 10 Mg at 2.86–3.33 Å

---

## Crystal structures of Mg6NbSiO8 (±2 kcal/mol)

a) P1, 159.8 Å³ per formula unit, energy above the lowest 0.0 kcal/mol
   Mg: 5 to 6 O at 1.96–2.24 Å
   Nb: 6 O at 2.09–2.49 Å, 1 Si at 2.51 Å
   Si: 3 O at 1.68–1.97 Å, 1 Nb at 2.51 Å
   O: 1 to 6 Mg at 1.96–2.24 Å, 0 to 1 Si at 1.68–1.97 Å, 0 to 2 Nb at 2.09–2.49 Å
b) Cm, 162.7 Å³ per formula unit, energy above the lowest 31.9 kcal/mol
   Mg: 6 O at 2.09–2.49 Å
   Nb: 6 O at 2.15–2.23 Å
   Si: 3 O at 1.69–1.90 Å
   O: 0 to 1 Si at 1.69–1.90 Å, 4 to 6 Mg at 2.09–2.49 Å, 0 to 2 Nb at 2.15–2.23 Å

---

## Crystal structures of Mg6NbSn (±5 kJ/mol)

A) Amm2, 167.6 Å³ per formula unit, relative energy 0.0 kJ/mol; a = 4.953 Å, b = 6.297 Å, c = 10.747 Å
   Mg (0.000, 0.256, 0.085): 2 Sn at 3.01–3.22 Å, 8 Mg at 3.04–3.22 Å, 2 Nb at 3.05 Å
   Mg (0.000, 0.500, 0.832): 10 Mg at 3.06–3.12 Å, 2 Sn at 3.15 Å
   Mg (0.500, 0.255, 0.920): 8 Mg at 3.04–3.21 Å, 2 Nb at 3.09–3.14 Å, 2 Sn at 3.12 Å
   Mg (0.500, 0.500, 0.665): 10 Mg at 3.06–3.14 Å, 2 Nb at 3.15 Å
   Nb (0.500, 0.500, 0.168): 2 Sn at 3.00 Å, 10 Mg at 3.05–3.15 Å
   Sn (0.000, 0.500, 0.325): 2 Nb at 3.00 Å, 10 Mg at 3.01–3.22 Å
B) Amm2, 167.6 Å³ per formula unit, relative energy 2.0 kJ/mol; a = 5.099 Å, b = 5.994 Å, c = 10.966 Å
   Mg (0.500, 0.252, 0.420): 8 Mg at 2.98–3.13 Å, 2 Nb at 3.10–3.14 Å, 2 Sn at 3.11–3.14 Å
   Mg (0.000, 0.739, 0.081): 8 Mg at 2.86–3.22 Å, 2 Nb at 3.09 Å, 2 Sn at 3.14 Å
   Mg (0.000, 0.000, 0.331): 10 Mg at 3.00–3.16 Å, 2 Sn at 3.11 Å
   Mg (0.000, 0.500, 0.325): 10 Mg at 3.00–3.22 Å, 2 Nb at 3.05 Å
   Nb (0.500, 0.500, 0.172): 2 Sn at 3.00 Å, 10 Mg at 3.05–3.14 Å
   Sn (0.500, 0.000, 0.169): 2 Nb at 3.00 Å, 10 Mg at 3.11–3.14 Å

---

## Crystal structures of Mg6NbW

a) Amm2, 157.0 Å³ per formula unit, relative energy 0.0 kJ/mol
   Mg: 8 Mg at 2.86–3.19 Å, 2 Nb at 2.94–3.29 Å, 2 W at 3.05 Å
   Mg: 10 Mg at 2.97–3.19 Å, 2 Nb at 3.00 Å
   Mg: 8 Mg at 2.89–3.17 Å, 2 W at 2.97–3.26 Å, 2 Nb at 3.06 Å
   Mg: 10 Mg at 2.97–3.17 Å, 2 W at 3.00 Å
   Nb: 2 W at 2.76 Å, 10 Mg at 2.94–3.29 Å
   W: 2 Nb at 2.76 Å, 10 Mg at 2.97–3.26 Å

b) Amm2, 156.0 Å³ per formula unit, relative energy 64.5 kJ/mol
   Mg: 8 Mg at 2.87–3.11 Å, 2 W at 3.08–3.11 Å, 2 Nb at 3.09 Å
   Mg: 8 Mg at 2.84–3.32 Å, 2 W at 3.01 Å, 2 Nb at 3.03 Å
   Mg: 10 Mg at 2.87–3.25 Å, 2 Nb at 2.95 Å
   Mg: 10 Mg at 2.87–3.32 Å, 2 W at 2.92 Å
   Nb: 2 W at 2.87 Å, 10 Mg at 2.95–3.10 Å
   W: 2 Nb at 2.87 Å, 10 Mg at 2.92–3.11 Å